## Relaxed crystal structures (calculated, from a machine-learned potential, ±0.05 eV/atom)

### CoDy2MnO6
Space group P2_1/c (No. 14), 20 atoms in the conventional cell
Cell: a = 5.220 Å, b = 5.583 Å, c = 8.917 Å, β = 125.02 °
Dy ×4 at 0.2299 0.4262 0.2494; neighbours 9 O at 2.25–3.10 Å
Mn ×2 at 0.5000 0.5000 0.0000; neighbours 6 O at 1.90–2.06 Å
Co ×2 at 0.0000 0.5000 0.5000; neighbours 6 O at 1.92–1.97 Å
O ×4 at 0.1365 0.2005 0.4496; neighbours 1 Co at 1.97 Å, 1 Mn at 2.02 Å, 3 Dy at 2.29–2.53 Å
O ×4 at 0.2495 0.8114 0.9481; neighbours 1 Co at 1.93 Å, 1 Mn at 2.06 Å, 3 Dy at 2.26–2.58 Å
O ×4 at 0.3534 0.0324 0.2505; neighbours 1 Mn at 1.90 Å, 1 Co at 1.92 Å, 3 Dy at 2.25–3.10 Å
Volume 106.4 Å³ per formula unit, formation energy -2.821 eV/atom

---

### CoDy2MnO6
Space group P2_1/c (No. 14), 20 atoms in the conventional cell
Cell: a = 5.223 Å, b = 5.592 Å, c = 9.085 Å, β = 124.67 °
Dy ×4 at 0.2287 0.5736 0.2494; neighbours 9 O at 2.24–3.14 Å
Mn ×2 at 0.5000 0.5000 0.0000; neighbours 6 O at 1.90–1.93 Å
Co ×2 at 0.0000 0.5000 0.5000; neighbours 6 O at 2.03–2.09 Å
O ×4 at 0.1492 0.8166 0.4477; neighbours 1 Mn at 1.91 Å, 1 Co at 2.09 Å, 3 Dy at 2.27–2.60 Å
O ×4 at 0.2645 0.2084 0.9418; neighbours 1 Mn at 1.93 Å, 1 Co at 2.09 Å, 3 Dy at 2.28–2.64 Å
O ×4 at 0.3679 0.9616 0.2584; neighbours 1 Mn at 1.90 Å, 1 Co at 2.03 Å, 3 Dy at 2.24–3.14 Å
Volume 109.1 Å³ per formula unit, formation energy -2.850 eV/atom

---

### DyCoNi
Space group Imma (No. 74), 12 atoms in the conventional cell
Cell: a = 4.937 Å, b = 5.079 Å, c = 7.276 Å
Dy ×4 at 0.5000 0.2500 0.6225; neighbours 6 Ni at 2.92–3.03 Å, 6 Co at 2.97 Å, 4 Dy at 3.09–3.10 Å
Co ×4 at 0.7500 0.2500 0.2500; neighbours 2 Co at 2.47 Å, 4 Ni at 2.54 Å, 6 Dy at 2.97 Å
Ni ×4 at 0.0000 0.0000 0.5000; neighbours 4 Co at 2.54 Å, 2 Ni at 2.54 Å, 6 Dy at 2.92–3.03 Å
Volume 45.6 Å³ per formula unit, formation energy -0.312 eV/atom

---

### CoDyO3
Space group Pnma (No. 62), 20 atoms in the conventional cell
Cell: a = 5.422 Å, b = 7.345 Å, c = 5.126 Å
Dy ×4 at 0.5706 0.7500 0.5189; neighbours 9 O at 2.22–3.02 Å
Co ×4 at 0.5000 0.5000 0.0000; neighbours 6 O at 1.91–1.94 Å
O ×4 at 0.9721 0.7500 0.4014; neighbours 2 Co at 1.91 Å, 3 Dy at 2.22–3.02 Å
O ×8 at 0.8011 0.5495 0.8071; neighbours 2 Co at 1.94 Å, 3 Dy at 2.26–2.55 Å
Volume 51.0 Å³ per formula unit, formation energy -2.626 eV/atom

---

### SrCoPrDyO6
Space group F-43m (No. 216), 40 atoms in the conventional cell
Cell: a = 7.951 Å
Sr ×4 at 0.7500 0.2500 0.2500; neighbours 12 O at 2.81 Å
Pr ×4 at 0.7500 0.2500 0.7500; neighbours 12 O at 2.81 Å
Dy ×4 at 0.0000 0.5000 0.0000; neighbours 6 O at 2.13 Å
Co ×4 at 0.5000 0.5000 0.0000; neighbours 6 O at 1.85 Å
O ×24 at 0.2321 0.0000 0.0000; neighbours 1 Co at 1.85 Å, 1 Dy at 2.13 Å, 2 Pr at 2.81 Å, 2 Sr at 2.81 Å
Volume 125.6 Å³ per formula unit, formation energy -2.762 eV/atom
Same arrangement of atoms: KLaDyMnO6, NaNdHfTiO6, SrEuCrBiO6, NaSrNbSbO6

---

### CoDy2PtO6
Space group P2_1/c (No. 14), 20 atoms in the conventional cell
Cell: a = 5.279 Å, b = 5.746 Å, c = 9.225 Å, β = 124.94 °
Dy ×4 at 0.2254 0.0784 0.2504; neighbours 8 O at 2.24–2.67 Å
Co ×2 at 0.0000 0.5000 0.0000; neighbours 6 O at 2.03–2.10 Å
Pt ×2 at 0.5000 0.5000 0.5000; neighbours 6 O at 2.01–2.03 Å
O ×4 at 0.3757 0.4506 0.2512; neighbours 1 Pt at 2.01 Å, 1 Co at 2.03 Å, 2 Dy at 2.24–2.28 Å
O ×4 at 0.2624 0.8035 0.4393; neighbours 1 Pt at 2.03 Å, 1 Co at 2.10 Å, 3 Dy at 2.28–2.66 Å
O ×4 at 0.1267 0.3136 0.4409; neighbours 1 Pt at 2.02 Å, 1 Co at 2.10 Å, 3 Dy at 2.26–2.67 Å
Volume 114.7 Å³ per formula unit, formation energy -2.448 eV/atom

---

### Co4SmDyO12
Space group Pm (No. 6), 18 atoms in the conventional cell
Cell: a = 5.023 Å, b = 7.223 Å, c = 5.243 Å, β = 90.11 °
Sm ×1 at 0.9848 0.0000 0.9258; neighbours 10 O at 2.27–3.06 Å
Dy ×1 at 0.4820 0.5000 0.5794; neighbours 10 O at 2.23–3.13 Å
Co ×2 at 0.9975 0.7500 0.4830; neighbours 6 O at 1.79–1.97 Å
Co ×2 at 0.4983 0.2535 0.0186; neighbours 6 O at 1.80–1.99 Å
O ×2 at 0.3014 0.3003 0.2980; neighbours 2 Co at 1.80–1.85 Å, 1 Dy at 2.25 Å
O ×2 at 0.6957 0.2097 0.6962; neighbours 2 Co at 1.91–1.99 Å, 1 Sm at 2.42 Å, 1 Dy at 2.43 Å
O ×2 at 0.7999 0.7943 0.2040; neighbours 2 Co at 1.79–1.83 Å, 1 Sm at 2.28 Å
O ×2 at 0.1985 0.7057 0.8010; neighbours 2 Co at 1.91–1.97 Å, 1 Dy at 2.36 Å, 1 Sm at 2.47 Å
O ×1 at 0.1018 0.0000 0.4983; neighbours 2 Co at 1.88 Å, 2 Sm at 2.32–3.06 Å
O ×1 at 0.9157 0.5000 0.4854; neighbours 2 Co at 1.85 Å, 2 Dy at 2.23–2.89 Å
O ×1 at 0.4283 0.0000 0.0144; neighbours 2 Co at 1.86 Å, 2 Sm at 2.27–2.83 Å
O ×1 at 0.6044 0.5000 0.9948; neighbours 2 Co at 1.86 Å, 2 Dy at 2.26–3.13 Å
Volume 190.2 Å³ per formula unit, formation energy -1.458 eV/atom

---

### Dy2Co12P7
Space group P-6 (No. 174), 21 atoms in the conventional cell
Cell: a = 8.986 Å, c = 3.577 Å
Dy ×1 at 0.6667 0.3333 0.5000; neighbours 9 P at 2.84–3.73 Å, 12 Co at 2.94–3.18 Å, 2 Dy at 3.58 Å
Dy ×1 at 0.0000 0.0000 0.0000; neighbours 9 P at 2.81–3.73 Å, 12 Co at 2.91–3.40 Å, 2 Dy at 3.58 Å
Co ×3 at 0.7673 0.0412 0.5000; neighbours 4 P at 2.23–2.29 Å, 5 Co at 2.51–2.71 Å, 3 Dy at 2.91–3.18 Å
Co ×3 at 0.4883 0.5481 0.5000; neighbours 4 P at 2.14–2.27 Å, 7 Co at 2.51–2.68 Å, 1 Dy at 3.06 Å
Co ×3 at 0.7160 0.6144 0.0000; neighbours 4 P at 2.24–2.30 Å, 5 Co at 2.55–2.60 Å, 3 Dy at 2.94–3.11 Å
Co ×3 at 0.5640 0.7962 0.0000; neighbours 5 P at 2.24–2.54 Å, 9 Co at 2.60–3.12 Å, 1 Dy at 3.40 Å
P ×3 at 0.7407 0.7806 0.5000; neighbours 7 Co at 2.18–2.44 Å, 3 Dy at 2.81–3.73 Å
P ×3 at 0.4457 0.3758 0.0000; neighbours 7 Co at 2.24–2.30 Å, 3 Dy at 2.84–3.73 Å
P ×1 at 0.3333 0.6667 0.5000; neighbours 9 Co at 2.14–2.54 Å
Volume 250.2 Å³ per formula unit, formation energy -0.812 eV/atom
Same arrangement of atoms: U2Ni12P7, Pr2Co12P7

---

## Relaxed crystal structures (±0.05 eV per atom)

DyCo3P2
Space group Pmmn (No. 59), 36 atoms in the conventional cell, origin choice 2
Cell: a = 3.678 Å, b = 10.493 Å, c = 12.161 Å
Dy ×2 at 0.7500 0.2500 0.0233; neighbours 8 P at 2.83–3.69 Å, 10 Co at 2.86–3.18 Å, 4 Dy at 3.68–3.81 Å
Dy ×4 at 0.2500 0.5685 0.7058; neighbours 6 P at 2.79–2.86 Å, 10 Co at 2.87–3.39 Å, 4 Dy at 3.68–3.81 Å
Co ×2 at 0.2500 0.2500 0.6597; neighbours 5 P at 2.27–2.53 Å, 8 Co at 2.65–2.79 Å, 2 Dy at 3.39 Å
Co ×2 at 0.2500 0.2500 0.2033; neighbours 3 P at 2.18–2.24 Å, 6 Dy at 2.86 Å
Co ×2 at 0.7500 0.2500 0.4873; neighbours 4 P at 2.18–2.24 Å, 6 Co at 2.54–2.79 Å, 2 Dy at 3.02 Å
Co ×4 at 0.2500 0.0834 0.4954; neighbours 4 P at 2.22–2.29 Å, 5 Co at 2.54–2.65 Å, 3 Dy at 3.01–3.07 Å
Co ×4 at 0.2500 0.0479 0.9309; neighbours 4 P at 2.25–2.36 Å, 4 Co at 2.65–2.69 Å, 4 Dy at 3.00–3.18 Å
Co ×4 at 0.2500 0.6291 0.2094; neighbours 4 P at 2.25–2.33 Å, 5 Co at 2.54–2.74 Å, 3 Dy at 2.96–3.10 Å
P ×2 at 0.2500 0.2500 0.3826; neighbours 5 Co at 2.18–2.24 Å, 4 Dy at 2.86 Å
P ×2 at 0.2500 0.2500 0.8460; neighbours 7 Co at 2.27–2.36 Å, 2 Dy at 2.83 Å
P ×4 at 0.2500 0.0622 0.1165; neighbours 5 Co at 2.24–2.30 Å, 5 Dy at 2.84–3.69 Å
P ×4 at 0.2500 0.5963 0.3925; neighbours 7 Co at 2.18–2.53 Å, 2 Dy at 2.79 Å
Volume 78.2 Å³ per formula unit, formation energy -5.81 eV per formula unit

Dy5CoSb2
Space group Pnma (No. 62), 32 atoms in the conventional cell
Cell: a = 11.917 Å, b = 8.775 Å, c = 7.785 Å
Dy ×4 at 0.2934 0.7500 0.1545; neighbours 2 Co at 2.69–3.96 Å, 4 Sb at 3.12 Å, 12 Dy at 3.40–4.40 Å
Dy ×4 at 0.5017 0.7500 0.4533; neighbours 1 Co at 2.96 Å, 4 Sb at 3.08 Å, 10 Dy at 3.39–4.45 Å
Dy ×4 at 0.1959 0.7500 0.6228; neighbours 1 Co at 2.66 Å, 4 Sb at 3.16–3.19 Å, 12 Dy at 3.66–4.40 Å
Dy ×8 at 0.4342 0.5381 0.8188; neighbours 2 Co at 2.74–2.87 Å, 3 Sb at 3.24–3.43 Å, 10 Dy at 3.30–4.12 Å
Co ×4 at 0.0125 0.7500 0.4269; neighbours 8 Dy at 2.66–3.96 Å
Sb ×8 at 0.1720 0.5084 0.9263; neighbours 9 Dy at 3.08–3.43 Å
Volume 203.5 Å³ per formula unit, formation energy -6.67 eV per formula unit

Dy2CoSi2
Space group C2/m (No. 12), 20 atoms in the conventional cell
Cell: a = 10.379 Å, b = 4.118 Å, c = 9.914 Å, β = 119.12 °
Dy ×4 at 0.6876 0.5000 0.1058; neighbours 6 Si at 2.86–3.11 Å, 2 Co at 3.26 Å, 9 Dy at 3.41–4.12 Å
Dy ×4 at 0.9994 0.0000 0.3263; neighbours 7 Si at 2.86–3.27 Å, 4 Co at 2.91–3.10 Å, 7 Dy at 3.44–4.12 Å
Co ×4 at 0.7285 0.0000 0.3786; neighbours 4 Si at 2.34–2.50 Å, 6 Dy at 2.91–3.26 Å, 2 Co at 3.03 Å
Si ×4 at 0.9953 0.5000 0.1247; neighbours 1 Co at 2.50 Å, 1 Si at 2.52 Å, 7 Dy at 2.86–3.11 Å
Si ×4 at 0.8516 0.5000 0.4354; neighbours 3 Co at 2.34–2.36 Å, 6 Dy at 2.86–3.27 Å
Volume 92.5 Å³ per formula unit, formation energy -4.04 eV per formula unit